## Relaxed crystal structures (calculated, machine-learned potential, ±1.2 kcal/mol per atom)

CuMnV4O12
Space group C2 (No. 5), 36 atoms in the conventional cell
Cell: a = 9.864 Å, b = 8.900 Å, c = 5.856 Å, β = 109.64 °
Mn ×2 at 0.5000 0.5825 0.5000; neighbours 6 O at 2.05–2.26 Å
V ×4 at 0.2987 0.0913 0.0147; neighbours 4 O at 1.66–1.76 Å
V ×4 at 0.3015 0.9118 0.5164; neighbours 4 O at 1.64–1.79 Å
Cu ×2 at 0.5000 0.4155 0.0000; neighbours 6 O at 1.98–2.30 Å
O ×4 at 0.1158 0.0767 0.9053; neighbours 1 V at 1.70 Å, 1 Cu at 2.02 Å, 1 Mn at 2.26 Å
O ×4 at 0.3557 0.2671 0.0257; neighbours 1 V at 1.66 Å, 1 Cu at 1.98 Å
O ×4 at 0.1227 0.9152 0.4101; neighbours 1 V at 1.66 Å, 1 Mn at 2.09 Å, 1 Cu at 2.30 Å
O ×4 at 0.3634 0.9942 0.8108; neighbours 2 V at 1.76–1.78 Å
O ×4 at 0.3644 0.0094 0.3047; neighbours 2 V at 1.76–1.79 Å
O ×4 at 0.3529 0.7353 0.5345; neighbours 1 V at 1.64 Å, 1 Mn at 2.05 Å
Volume 242.1 Å³ per formula unit, formation energy -894 kcal/mol

Cu3MnV4O12
Space group Im-3 (No. 204), 40 atoms in the conventional cell
Cell: a = 7.228 Å
Mn ×2 at 0.5000 0.5000 0.5000; neighbours 12 O at 2.54 Å
V ×8 at 0.7500 0.7500 0.2500; neighbours 6 O at 1.91 Å
Cu ×6 at 0.0000 0.5000 0.0000; neighbours 4 O at 1.95 Å
O ×24 at 0.3192 0.1995 0.5000; neighbours 2 V at 1.91 Å, 1 Cu at 1.95 Å, 1 Mn at 2.54 Å
Volume 188.8 Å³ per formula unit, formation energy -896 kcal/mol

ZnCu2Mn2O8
Space group P2_1/c (No. 14), 52 atoms in the conventional cell
Cell: a = 6.359 Å, b = 8.201 Å, c = 11.494 Å, β = 90.08 °
Mn ×4 at 0.5984 0.4631 0.8452; neighbours 4 O at 1.66–1.72 Å
Mn ×4 at 0.1115 0.0893 0.1320; neighbours 4 O at 1.66–1.74 Å
Zn ×4 at 0.6139 0.1669 0.0474; neighbours 6 O at 2.04–2.23 Å
Cu ×4 at 0.2555 0.1848 0.8728; neighbours 5 O at 1.90–2.14 Å
Cu ×4 at 0.8890 0.0581 0.6309; neighbours 4 O at 1.92–1.97 Å
O ×4 at 0.5325 0.2292 0.3924; neighbours 1 Mn at 1.72 Å, 1 Cu at 1.91 Å, 1 Zn at 2.04 Å
O ×4 at 0.1766 0.0191 0.5880; neighbours 1 Mn at 1.69 Å, 1 Cu at 1.92 Å
O ×4 at 0.6902 0.5763 0.4723; neighbours 1 Mn at 1.74 Å, 1 Cu at 2.02 Å, 2 Zn at 2.08–2.23 Å
O ×4 at 0.5919 0.1036 0.6205; neighbours 1 Mn at 1.72 Å, 1 Cu at 1.93 Å, 1 Zn at 2.07 Å
O ×4 at 0.0204 0.9003 0.1448; neighbours 1 Mn at 1.66 Å, 1 Cu at 1.90 Å
O ×4 at 0.8252 0.8653 0.7261; neighbours 1 Mn at 1.72 Å, 2 Cu at 1.94–1.97 Å
O ×4 at 0.3717 0.5363 0.2982; neighbours 1 Mn at 1.66 Å, 1 Zn at 2.08 Å, 1 Cu at 2.14 Å
O ×4 at 0.9226 0.2825 0.5799; neighbours 1 Mn at 1.70 Å, 1 Cu at 1.94 Å, 1 Zn at 2.04 Å
Volume 149.8 Å³ per formula unit, formation energy -363 kcal/mol

MnCuP
Space group Pnma (No. 62), 12 atoms in the conventional cell
Cell: a = 6.273 Å, b = 3.689 Å, c = 7.102 Å
Mn ×4 at 0.4578 0.2500 0.8274; neighbours 5 P at 2.48–2.68 Å, 6 Cu at 2.82–3.09 Å, 6 Mn at 3.11–3.69 Å
Cu ×4 at 0.6283 0.7500 0.5628; neighbours 4 P at 2.34–2.43 Å, 2 Cu at 2.61 Å, 6 Mn at 2.82–3.09 Å
P ×4 at 0.2480 0.7500 0.6248; neighbours 4 Cu at 2.34–2.43 Å, 5 Mn at 2.48–2.68 Å
Volume 41.1 Å³ per formula unit, formation energy -22 kcal/mol

Pr2Mn3Cu9P7
Space group P-6 (No. 174), 21 atoms in the conventional cell
Cell: a = 9.609 Å, c = 3.837 Å
Pr ×1 at 0.6667 0.3333 0.5000; neighbours 6 P at 2.96 Å, 12 Cu at 3.22–3.31 Å, 2 Pr at 3.84 Å
Pr ×1 at 0.3333 0.6667 0.0000; neighbours 6 P at 2.94 Å, 9 Cu at 3.20–3.25 Å, 3 Mn at 3.71 Å, 2 Pr at 3.84 Å
Mn ×3 at 0.0958 0.2217 0.0000; neighbours 5 P at 2.50–2.70 Å, 7 Cu at 2.76–2.92 Å, 2 Mn at 3.21 Å, 1 Pr at 3.71 Å
Cu ×3 at 0.0478 0.4237 0.5000; neighbours 4 P at 2.40–2.43 Å, 3 Cu at 2.60–2.78 Å, 2 Mn at 2.92 Å, 3 Pr at 3.20–3.31 Å
Cu ×3 at 0.2809 0.1627 0.5000; neighbours 4 P at 2.35–2.44 Å, 3 Cu at 2.60–2.69 Å, 4 Mn at 2.86–2.89 Å, 1 Pr at 3.22 Å
Cu ×3 at 0.4272 0.3849 0.0000; neighbours 4 P at 2.41–2.46 Å, 4 Cu at 2.69–2.78 Å, 1 Mn at 2.76 Å, 3 Pr at 3.22–3.25 Å
P ×3 at 0.2948 0.4179 0.5000; neighbours 5 Cu at 2.39–2.43 Å, 2 Mn at 2.70 Å, 2 Pr at 2.94 Å
P ×3 at 0.4144 0.1227 0.0000; neighbours 6 Cu at 2.41–2.46 Å, 1 Mn at 2.50 Å, 2 Pr at 2.96 Å
P ×1 at 0.0000 0.0000 0.5000; neighbours 3 Cu at 2.35 Å, 6 Mn at 2.67 Å
Volume 306.8 Å³ per formula unit, formation energy -282 kcal/mol

Sm2Mn3Cu9P7
Space group P-6 (No. 174), 21 atoms in the conventional cell
Cell: a = 9.592 Å, c = 3.803 Å
Sm ×1 at 0.0000 0.0000 0.5000; neighbours 6 P at 2.92 Å, 12 Cu at 3.21–3.30 Å, 2 Sm at 3.80 Å
Sm ×1 at 0.6667 0.3333 0.0000; neighbours 6 P at 2.91 Å, 9 Cu at 3.19–3.24 Å, 3 Mn at 3.69 Å, 2 Sm at 3.80 Å
Mn ×3 at 0.1105 0.5388 0.0000; neighbours 5 P at 2.51–2.68 Å, 7 Cu at 2.77–2.91 Å, 2 Mn at 3.22 Å, 1 Sm at 3.69 Å
Cu ×3 at 0.9083 0.2888 0.5000; neighbours 4 P at 2.39–2.43 Å, 3 Cu at 2.62–2.74 Å, 2 Mn at 2.91 Å, 3 Sm at 3.19–3.30 Å
Cu ×3 at 0.1688 0.7837 0.5000; neighbours 4 P at 2.35–2.43 Å, 3 Cu at 2.62–2.67 Å, 4 Mn at 2.85–2.88 Å, 1 Sm at 3.21 Å
Cu ×3 at 0.9464 0.7082 0.0000; neighbours 4 P at 2.40–2.45 Å, 4 Cu at 2.67–2.74 Å, 1 Mn at 2.77 Å, 3 Sm at 3.21–3.24 Å
P ×3 at 0.9138 0.5403 0.5000; neighbours 5 Cu at 2.39–2.42 Å, 2 Mn at 2.68 Å, 2 Sm at 2.91 Å
P ×3 at 0.2073 0.9572 0.0000; neighbours 6 Cu at 2.40–2.45 Å, 1 Mn at 2.51 Å, 2 Sm at 2.92 Å
P ×1 at 0.3333 0.6667 0.5000; neighbours 3 Cu at 2.35 Å, 6 Mn at 2.66 Å
Volume 303.1 Å³ per formula unit, formation energy -279 kcal/mol

## Relaxed crystal structures (±5 kJ/mol per atom)

PrMnCu10
Space group Cmmm (No. 65), 48 atoms in the conventional cell
Cell: a = 11.619 Å, b = 11.658 Å, c = 4.916 Å
Pr ×4 at 0.2500 0.2500 0.0000; neighbours 18 Cu at 3.05–3.33 Å, 2 Mn at 3.29 Å, 2 Pr at 4.92 Å
Mn ×4 at 0.0000 0.1178 0.0000; neighbours 12 Cu at 2.68–2.87 Å, 1 Mn at 2.75 Å, 2 Pr at 3.29 Å
Cu ×8 at 0.3873 0.3215 0.5000; neighbours 8 Cu at 2.46–2.62 Å, 2 Mn at 2.87 Å, 2 Pr at 3.05 Å
Cu ×8 at 0.3233 0.8887 0.5000; neighbours 10 Cu at 2.43–2.88 Å, 2 Pr at 3.06 Å
Cu ×8 at 0.3203 0.5000 0.7597; neighbours 8 Cu at 2.36–2.69 Å, 2 Mn at 2.76 Å, 2 Pr at 3.25 Å
Cu ×8 at 0.0000 0.3239 0.7600; neighbours 9 Cu at 2.36–2.70 Å, 1 Mn at 2.68 Å, 2 Pr at 3.25 Å
Cu ×2 at 0.0000 0.5000 0.5000; neighbours 12 Cu at 2.42–2.78 Å
Cu ×2 at 0.5000 0.5000 0.5000; neighbours 8 Cu at 2.45 Å, 4 Mn at 2.82 Å
Cu ×4 at 0.1122 0.5000 0.0000; neighbours 13 Cu at 2.61–2.88 Å, 2 Pr at 3.33 Å
Volume 166.5 Å³ per formula unit, formation energy -87 kJ/mol

MnPt2Cu
Space group I4/mmm (No. 139), 8 atoms in the conventional cell
Cell: a = 3.914 Å, c = 7.264 Å
Mn ×2 at 0.5000 0.5000 0.5000; neighbours 8 Pt at 2.67 Å, 4 Cu at 2.77 Å
Cu ×2 at 0.5000 0.5000 0.0000; neighbours 8 Pt at 2.67 Å, 4 Mn at 2.77 Å
Pt ×4 at 0.0000 0.5000 0.2500; neighbours 4 Cu at 2.67 Å, 4 Mn at 2.67 Å, 4 Pt at 2.77 Å
Volume 55.6 Å³ per formula unit, formation energy -160 kJ/mol